Crystal structures (calculated, machine-learned potential, ±1.2 kcal/mol per atom)

BaHAsO4
Space group P2_1 (No. 4), 84 atoms in the conventional cell
Cell: a = 7.192 Å, b = 7.694 Å, c = 21.665 Å, β = 95.81 °
Ba ×2; neighbours 10 O at 2.64–3.26 Å
Ba ×2; neighbours 10 O at 2.62–3.39 Å
Ba ×2; neighbours 9 O at 2.65–3.24 Å
Ba ×2; neighbours 9 O at 2.64–3.19 Å
Ba ×2; neighbours 10 O at 2.71–3.16 Å
Ba ×2; neighbours 9 O at 2.66–3.17 Å
As ×2; neighbours 4 O at 1.66–1.75 Å
As ×2; neighbours 4 O at 1.65–1.77 Å
As ×2; neighbours 4 O at 1.66–1.75 Å
As ×2; neighbours 4 O at 1.66–1.77 Å
As ×2; neighbours 4 O at 1.65–1.76 Å
As ×2; neighbours 4 O at 1.66–1.75 Å
H ×2; neighbours 1 O at 1.02 Å
H ×2; neighbours 1 O at 0.99 Å
H ×2; neighbours 1 O at 1.00 Å
H ×2; neighbours 1 O at 1.02 Å
H ×2; neighbours 1 O at 1.00 Å
H ×2; neighbours 1 O at 1.00 Å
O ×2; neighbours 1 As at 1.66 Å, 3 Ba at 2.81–3.07 Å
O ×2; neighbours 1 As at 1.67 Å, 2 Ba at 2.76–2.86 Å
O ×2; neighbours 1 As at 1.67 Å, 2 Ba at 2.81 Å
O ×2; neighbours 1 H at 1.02 Å, 1 As at 1.75 Å, 2 Ba at 2.93–3.08 Å
O ×2; neighbours 1 As at 1.65 Å, 3 Ba at 2.64–3.39 Å
O ×2; neighbours 1 As at 1.66 Å, 2 Ba at 2.64–2.69 Å
O ×2; neighbours 1 As at 1.67 Å, 3 Ba at 2.76–2.80 Å
O ×2; neighbours 1 H at 0.99 Å, 1 As at 1.77 Å, 2 Ba at 2.89–3.06 Å
O ×2; neighbours 1 As at 1.66 Å, 2 Ba at 2.62–2.65 Å
O ×2; neighbours 1 As at 1.66 Å, 3 Ba at 2.63–3.24 Å
O ×2; neighbours 1 As at 1.67 Å, 3 Ba at 2.65–2.97 Å
O ×2; neighbours 1 H at 1.00 Å, 1 As at 1.75 Å, 2 Ba at 2.88–2.90 Å
O ×2; neighbours 1 As at 1.66 Å, 3 Ba at 2.74–3.22 Å
O ×2; neighbours 1 As at 1.67 Å, 3 Ba at 2.71–2.95 Å
O ×2; neighbours 1 As at 1.68 Å, 3 Ba at 2.71–2.89 Å
O ×2; neighbours 1 H at 1.02 Å, 1 As at 1.77 Å, 2 Ba at 2.81–3.19 Å
O ×2; neighbours 1 As at 1.65 Å, 2 Ba at 2.67–2.71 Å
O ×2; neighbours 1 As at 1.67 Å, 2 Ba at 2.75–2.86 Å
O ×2; neighbours 1 As at 1.68 Å, 2 Ba at 2.66–3.16 Å
O ×2; neighbours 1 H at 1.00 Å, 1 As at 1.76 Å, 2 Ba at 2.98–3.00 Å
O ×2; neighbours 1 As at 1.66 Å, 3 Ba at 2.66–3.11 Å
O ×2; neighbours 1 As at 1.67 Å, 2 Ba at 2.79–2.84 Å
O ×2; neighbours 1 As at 1.68 Å, 2 Ba at 2.82–2.84 Å
O ×2; neighbours 1 H at 1.00 Å, 1 As at 1.75 Å, 2 Ba at 3.12–3.17 Å
Volume 99.4 Å³ per formula unit, formation energy -347 kcal/mol

Ba3H34As2O25
Space group Cc (No. 9), 256 atoms in the conventional cell
Cell: a = 13.709 Å, b = 12.701 Å, c = 13.607 Å, β = 90.37 °
Ba: neighbours 9 O at 2.68–3.11 Å
As: neighbours 4 O at 1.68–1.70 Å
H: neighbours 1 O at 0.97–0.99 Å
O: neighbours 0 to 1 As at 1.68–1.70 Å, 0 to 2 Ba at 2.68–3.11 Å, 0 to 2 H at 0.97–0.99 Å
Volume 592.3 Å³ per formula unit, formation energy -2104 kcal/mol

Ba3H2As4O14
Space group C2/c (No. 15), 92 atoms in the conventional cell
Cell: a = 11.987 Å, b = 8.303 Å, c = 14.244 Å, β = 106.77 °
Ba ×4; neighbours 8 O at 2.76–3.04 Å
Ba ×8; neighbours 9 O at 2.64–3.13 Å
As ×8; neighbours 4 O at 1.65–1.82 Å
As ×8; neighbours 4 O at 1.64–1.73 Å
H ×8; neighbours 1 O at 0.99 Å
O ×8; neighbours 2 As at 1.72–1.82 Å, 1 Ba at 3.13 Å
O ×8; neighbours 1 H at 0.99 Å, 1 As at 1.73 Å, 1 Ba at 2.79 Å
O ×8; neighbours 1 As at 1.65 Å, 2 Ba at 2.64–2.76 Å
O ×8; neighbours 1 As at 1.66 Å, 2 Ba at 2.76–2.94 Å
O ×8; neighbours 1 As at 1.67 Å, 3 Ba at 2.68–3.04 Å
O ×8; neighbours 1 As at 1.64 Å, 2 Ba at 2.69–2.77 Å
O ×8; neighbours 1 As at 1.65 Å, 2 Ba at 2.77–2.94 Å
Volume 339.3 Å³ per formula unit, formation energy -1116 kcal/mol

Ba3H14As2S8O7
Space group P2_1/c (No. 14), 136 atoms in the conventional cell
Cell: a = 12.411 Å, b = 12.699 Å, c = 16.461 Å, β = 130.38 °
Ba ×4; neighbours 4 O at 2.84–3.03 Å, 6 S at 3.28–3.42 Å
Ba ×4; neighbours 4 O at 2.76–2.85 Å, 5 S at 3.13–4.11 Å
Ba ×4; neighbours 4 O at 2.73–2.94 Å, 6 S at 3.26–3.64 Å
As ×4; neighbours 4 S at 2.16 Å
As ×4; neighbours 4 S at 2.15–2.17 Å
H ×4; neighbours 1 O at 0.98 Å
H ×4; neighbours 1 O at 0.97 Å
H ×4; neighbours 1 O at 0.98 Å
H ×4; neighbours 1 O at 0.97 Å
H ×4; neighbours 1 O at 0.98 Å
H ×4; neighbours 1 O at 0.98 Å
H ×4; neighbours 1 O at 0.97 Å
H ×4; neighbours 1 O at 0.98 Å
H ×4; neighbours 1 O at 0.98 Å
H ×4; neighbours 1 O at 0.98 Å
H ×4; neighbours 1 O at 0.97 Å
H ×4; neighbours 1 O at 0.98 Å
H ×4; neighbours 1 O at 0.98 Å
H ×4; neighbours 1 O at 0.98 Å
S ×4; neighbours 1 As at 2.16 Å, 2 Ba at 3.35–3.38 Å
S ×4; neighbours 1 As at 2.16 Å, 3 Ba at 3.25–3.33 Å
S ×4; neighbours 1 As at 2.16 Å, 1 Ba at 3.53 Å
S ×4; neighbours 1 As at 2.17 Å, 2 Ba at 3.36–4.11 Å
S ×4; neighbours 1 As at 2.16 Å, 3 Ba at 3.13–3.64 Å
S ×4; neighbours 1 As at 2.15 Å, 1 Ba at 3.36 Å
S ×4; neighbours 1 As at 2.16 Å, 2 Ba at 3.32–3.36 Å
S ×4; neighbours 1 As at 2.17 Å, 3 Ba at 3.30–3.42 Å
O ×4; neighbours 2 H at 0.97 Å, 1 Ba at 3.03 Å
O ×4; neighbours 2 H at 0.97 Å, 1 Ba at 2.84 Å
O ×4; neighbours 2 H at 0.98 Å, 2 Ba at 2.81–2.89 Å
O ×4; neighbours 2 H at 0.97 Å, 2 Ba at 2.73–2.91 Å
O ×4; neighbours 2 H at 0.98 Å, 2 Ba at 2.78–2.85 Å
O ×4; neighbours 2 H at 0.97 Å, 2 Ba at 2.76–2.94 Å
O ×4; neighbours 2 H at 0.98 Å, 2 Ba at 2.81–2.83 Å
Volume 494.1 Å³ per formula unit, formation energy -951 kcal/mol

BaHf2As
Space group Fm-3m (No. 225), 16 atoms in the conventional cell
Cell: a = 7.002 Å
Ba ×4; neighbours 8 Hf at 3.03 Å, 6 As at 3.50 Å, 12 Ba at 4.95 Å
Hf ×8; neighbours 4 As at 3.03 Å, 4 Ba at 3.03 Å, 6 Hf at 3.50 Å
As ×4; neighbours 8 Hf at 3.03 Å, 6 Ba at 3.50 Å
Volume 85.8 Å³ per formula unit, formation energy 40 kcal/mol
Same arrangement of atoms: YNbRu2, HoPd2In, SmErIr2, HoPd2Pb

Ba2In5As5
Space group Pnma (No. 62), 48 atoms in the conventional cell
Cell: a = 17.461 Å, b = 4.266 Å, c = 17.896 Å
Ba ×4; neighbours 7 As at 3.28–3.34 Å, 7 In at 3.95–4.18 Å, 6 Ba at 4.27–5.04 Å
Ba ×4; neighbours 7 As at 3.32–3.51 Å, 8 In at 4.16–4.31 Å, 4 Ba at 4.27–5.04 Å
In ×4; neighbours 4 As at 2.66–2.69 Å, 3 Ba at 3.95–4.31 Å
In ×4; neighbours 3 As at 2.67–2.68 Å, 1 In at 2.77 Å, 3 Ba at 4.16–4.18 Å
In ×4; neighbours 3 As at 2.68–2.70 Å, 1 In at 2.75 Å, 3 Ba at 4.18–4.22 Å
In ×4; neighbours 3 As at 2.69–2.80 Å, 1 In at 2.77 Å, 3 Ba at 4.16–4.20 Å
In ×4; neighbours 3 As at 2.66–2.75 Å, 1 In at 2.75 Å, 3 Ba at 4.06–4.24 Å
As ×4; neighbours 3 In at 2.69 Å, 3 Ba at 3.32–3.44 Å
As ×4; neighbours 3 In at 2.66 Å, 3 Ba at 3.28–3.36 Å
As ×4; neighbours 4 In at 2.69–2.80 Å, 2 Ba at 3.42 Å
As ×4; neighbours 3 In at 2.68 Å, 3 Ba at 3.33–3.51 Å
As ×4; neighbours 3 In at 2.66–2.68 Å, 3 Ba at 3.32 Å
Volume 333.3 Å³ per formula unit, formation energy -189 kcal/mol

K5BaNbAs4
Space group Cc (No. 9), 44 atoms in the conventional cell
Cell: a = 10.275 Å, b = 17.926 Å, c = 8.059 Å, β = 91.49 °
K ×4; neighbours 6 As at 3.35–3.96 Å, 2 Nb at 3.63–4.00 Å, 7 K at 3.68–4.23 Å, 1 Ba at 4.24 Å
K ×4; neighbours 6 As at 3.37–3.72 Å, 2 Nb at 3.60–4.04 Å, 5 K at 3.67–4.23 Å, 3 Ba at 4.11–4.24 Å
K ×4; neighbours 4 As at 3.28–3.41 Å, 8 K at 3.67–5.03 Å, 2 Ba at 3.88–4.03 Å, 1 Nb at 4.17 Å
K ×4; neighbours 4 As at 3.31–3.42 Å, 9 K at 3.68–5.03 Å, 1 Ba at 3.88 Å, 1 Nb at 4.14 Å
K ×4; neighbours 4 As at 3.30–3.42 Å, 9 K at 3.73–4.91 Å, 1 Nb at 4.08 Å, 1 Ba at 4.08 Å
Ba ×4; neighbours 6 As at 3.29–3.94 Å, 2 Nb at 3.62–3.95 Å, 8 K at 3.88–4.24 Å
Nb ×4; neighbours 4 As at 2.49–2.52 Å, 7 K at 3.60–4.17 Å, 2 Ba at 3.62–3.95 Å
As ×4; neighbours 1 Nb at 2.49 Å, 2 Ba at 3.35–3.94 Å, 7 K at 3.41–3.96 Å
As ×4; neighbours 1 Nb at 2.52 Å, 2 Ba at 3.32–3.49 Å, 5 K at 3.32–3.58 Å
As ×4; neighbours 1 Nb at 2.49 Å, 1 Ba at 3.29 Å, 6 K at 3.29–3.60 Å
As ×4; neighbours 1 Nb at 2.50 Å, 6 K at 3.28–3.53 Å, 1 Ba at 3.40 Å
Volume 370.9 Å³ per formula unit, formation energy -184 kcal/mol

KBaAsSe3
Space group P2_1/c (No. 14), 24 atoms in the conventional cell
Cell: a = 9.329 Å, b = 9.017 Å, c = 9.185 Å, β = 108.63 °
K ×4; neighbours 8 Se at 3.24–4.18 Å
Ba ×4; neighbours 8 Se at 3.25–3.51 Å
As ×4; neighbours 3 Se at 2.38–2.44 Å
Se ×4; neighbours 1 As at 2.39 Å, 2 Ba at 3.25–3.51 Å, 4 K at 3.33–4.18 Å
Se ×4; neighbours 1 As at 2.44 Å, 4 Ba at 3.27–3.43 Å, 1 K at 3.50 Å
Se ×4; neighbours 1 As at 2.38 Å, 3 K at 3.24–3.74 Å, 2 Ba at 3.32–3.34 Å
Volume 183.1 Å³ per formula unit, formation energy -179 kcal/mol